## Relaxed crystal structures (computed, from a machine-learned potential, ±0.05 eV per atom)

### Nd3AlN
Space group R3m (No. 160), 15 atoms in the conventional cell
Cell: a = 8.252 Å, c = 10.602 Å
Nd ×9; neighbours 1 N at 2.23 Å
Al ×3; neighbours 1 N at 2.00 Å
N ×3; neighbours 1 Al at 2.00 Å, 3 Nd at 2.23 Å
Volume 208.4 Å³ per formula unit, formation energy 0.40 eV per formula unit
Same arrangement of atoms: Ca3SnN, Nd3GaN, Pr3AlN

---

### Nd2AlNO3
Space group I4mm (No. 107), 14 atoms in the conventional cell
Cell: a = 3.685 Å, c = 12.396 Å
Nd ×2; neighbours 1 N at 2.31 Å, 8 O at 2.53–2.62 Å
Nd ×2; neighbours 5 O at 2.36–2.61 Å, 4 N at 2.62 Å
Al ×2; neighbours 5 O at 1.85–2.12 Å, 1 N at 2.03 Å
N ×2; neighbours 1 Al at 2.03 Å, 5 Nd at 2.31–2.62 Å
O ×2; neighbours 1 Al at 2.12 Å, 5 Nd at 2.36–2.62 Å
O ×4; neighbours 2 Al at 1.85 Å, 4 Nd at 2.53–2.61 Å
Volume 84.2 Å³ per formula unit, formation energy -21.89 eV per formula unit
Same arrangement of atoms: Ce2AlNO3, Pr2AlNO3, Eu2AlNO3, Ba2ScO3F

---

### Nd6Al7Si5N3O25
Space group P1 (No. 1), 46 atoms in the conventional cell
Cell: a = 7.892 Å, b = 7.901 Å, c = 9.789 Å, α = 89.00 °, β = 89.36 °, γ = 60.87 °
Nd ×1; neighbours 2 N at 2.27–2.56 Å, 6 O at 2.28–2.82 Å
Nd ×1; neighbours 7 O at 2.24–2.80 Å, 1 N at 2.48 Å
Nd ×1; neighbours 7 O at 2.22–3.06 Å, 1 N at 2.57 Å
Nd ×1; neighbours 8 O at 2.26–2.77 Å
Nd ×1; neighbours 8 O at 2.19–2.87 Å
Nd ×1; neighbours 7 O at 2.20–2.89 Å, 1 N at 2.64 Å
Al ×1; neighbours 4 O at 1.72–1.81 Å
Al ×1; neighbours 5 O at 1.87–2.04 Å, 1 N at 1.95 Å
Al ×1; neighbours 6 O at 1.86–1.99 Å
Al ×1; neighbours 4 O at 1.73–1.83 Å
Al ×1; neighbours 4 O at 1.79–2.00 Å, 1 N at 1.98 Å
Al ×1; neighbours 4 O at 1.73–1.82 Å
Al ×1; neighbours 3 O at 1.76–1.83 Å, 1 N at 1.79 Å
Si ×1; neighbours 3 O at 1.62–1.65 Å, 1 N at 1.67 Å
Si ×1; neighbours 4 O at 1.61–1.63 Å
Si ×1; neighbours 4 O at 1.61–1.65 Å
Si ×1; neighbours 3 O at 1.62–1.65 Å, 1 N at 1.66 Å
Si ×1; neighbours 2 O at 1.65 Å, 2 N at 1.71 Å
N ×1; neighbours 2 Si at 1.67–1.72 Å, 2 Nd at 2.48–2.64 Å
N ×1; neighbours 2 Si at 1.66–1.71 Å, 2 Nd at 2.56 Å
N ×1; neighbours 3 Al at 1.79–1.98 Å, 1 Nd at 2.27 Å
O ×1; neighbours 1 Si at 1.65 Å, 1 Al at 2.04 Å, 1 Nd at 2.36 Å
O ×1; neighbours 2 Al at 1.72–1.91 Å, 1 Nd at 2.26 Å
O ×1; neighbours 1 Si at 1.63 Å, 1 Al at 1.80 Å, 2 Nd at 2.51–2.87 Å
O ×1; neighbours 2 Al at 1.73–1.93 Å, 1 Nd at 2.28 Å
O ×1; neighbours 2 Al at 1.79–1.88 Å, 1 Nd at 2.24 Å
O ×1; neighbours 1 Si at 1.62 Å, 3 Nd at 2.58–2.65 Å
O ×1; neighbours 1 Si at 1.61 Å, 3 Nd at 2.55–2.63 Å
O ×1; neighbours 1 Si at 1.65 Å, 1 Al at 1.83 Å, 2 Nd at 2.47–2.80 Å
O ×1; neighbours 1 Si at 1.62 Å, 1 Al at 1.86 Å, 2 Nd at 2.49–2.82 Å
O ×1; neighbours 1 Si at 1.65 Å, 1 Al at 1.82 Å, 2 Nd at 2.52–2.77 Å
O ×1; neighbours 1 Si at 1.62 Å, 1 Al at 1.82 Å, 2 Nd at 2.49–3.06 Å
O ×1; neighbours 2 Al at 1.73–1.86 Å, 1 Nd at 2.20 Å
O ×1; neighbours 2 Al at 1.81–1.93 Å, 1 Nd at 2.19 Å
O ×1; neighbours 1 Si at 1.65 Å, 1 Al at 1.82 Å, 2 Nd at 2.52–2.64 Å
O ×1; neighbours 1 Si at 1.62 Å, 1 Al at 2.00 Å, 2 Nd at 2.52–2.89 Å
O ×1; neighbours 2 Al at 1.73–1.87 Å, 1 Nd at 2.22 Å
O ×1; neighbours 2 Al at 1.76–1.90 Å, 1 Nd at 2.26 Å
O ×1; neighbours 1 Si at 1.66 Å, 1 Al at 1.99 Å, 1 Nd at 2.39 Å
O ×1; neighbours 2 Al at 1.72–1.92 Å, 1 Nd at 2.24 Å
O ×1; neighbours 1 Si at 1.62 Å, 3 Nd at 2.58–2.63 Å
O ×1; neighbours 1 Si at 1.61 Å, 3 Nd at 2.59–2.63 Å
O ×1; neighbours 1 Si at 1.65 Å, 1 Al at 1.81 Å, 2 Nd at 2.53–2.73 Å
O ×1; neighbours 1 Si at 1.65 Å, 1 Al at 1.82 Å, 2 Nd at 2.47–2.74 Å
O ×1; neighbours 1 Si at 1.64 Å, 1 Al at 1.83 Å, 2 Nd at 2.51–2.71 Å
O ×1; neighbours 2 Al at 1.74–1.92 Å, 1 Nd at 2.28 Å
Volume 533.1 Å³ per formula unit, formation energy -151.29 eV per formula unit

---

### Nd3AlSi5N10O
Space group Pc (No. 7), 40 atoms in the conventional cell
Cell: a = 4.846 Å, b = 10.081 Å, c = 10.068 Å, β = 90.31 °
Nd ×2; neighbours 7 N at 2.32–2.93 Å, 1 O at 2.65 Å, 1 Si at 2.78 Å
Nd ×2; neighbours 7 N at 2.36–2.91 Å, 1 O at 2.78 Å, 1 Si at 2.82 Å
Nd ×2; neighbours 8 N at 2.53–2.68 Å
Al ×2; neighbours 4 N at 1.83–1.87 Å
Si ×2; neighbours 1 O at 1.68 Å, 3 N at 1.69–1.71 Å, 1 Nd at 2.78 Å
Si ×2; neighbours 1 O at 1.66 Å, 3 N at 1.70–1.73 Å, 1 Nd at 2.82 Å
Si ×2; neighbours 4 N at 1.71–1.79 Å
Si ×2; neighbours 4 N at 1.70–1.79 Å
Si ×2; neighbours 4 N at 1.69–1.76 Å
N ×2; neighbours 1 Si at 1.69 Å, 1 Al at 1.85 Å, 3 Nd at 2.59–2.68 Å
N ×2; neighbours 2 Si at 1.70–1.73 Å, 3 Nd at 2.65–2.93 Å
N ×2; neighbours 2 Si at 1.70–1.74 Å, 3 Nd at 2.68–2.79 Å
N ×2; neighbours 2 Si at 1.71–1.73 Å, 3 Nd at 2.65–2.86 Å
N ×2; neighbours 1 Si at 1.70 Å, 1 Al at 1.83 Å, 2 Nd at 2.36–2.54 Å
N ×2; neighbours 2 Si at 1.71–1.76 Å, 2 Nd at 2.42–2.55 Å
N ×2; neighbours 2 Si at 1.72–1.74 Å, 2 Nd at 2.44–2.59 Å
N ×2; neighbours 1 Si at 1.69 Å, 1 Al at 1.84 Å, 2 Nd at 2.32–2.53 Å
N ×2; neighbours 2 Si at 1.70–1.74 Å, 1 Al at 1.87 Å, 1 Nd at 2.81 Å
N ×2; neighbours 3 Si at 1.73–1.79 Å, 1 Nd at 2.91 Å
O ×2; neighbours 2 Si at 1.66–1.68 Å, 2 Nd at 2.65–2.78 Å
Volume 245.9 Å³ per formula unit, formation energy -31.73 eV per formula unit

---

### NiAl2N3
Space group Cmc2_1 (No. 36), 24 atoms in the conventional cell
Cell: a = 9.389 Å, b = 5.409 Å, c = 5.000 Å
Al ×8; neighbours 4 N at 1.88–1.89 Å
Ni ×4; neighbours 4 N at 1.92–1.95 Å
N ×8; neighbours 3 Al at 1.88 Å, 1 Ni at 1.95 Å
N ×4; neighbours 2 Al at 1.89 Å, 2 Ni at 1.92 Å
Volume 63.5 Å³ per formula unit, formation energy -4.31 eV per formula unit

---

### Al17N3O21
Space group P1 (No. 1), 41 atoms in the conventional cell
Cell: a = 5.637 Å, b = 7.896 Å, c = 9.609 Å, α = 66.23 °, β = 73.00 °, γ = 89.59 °
Al ×1; neighbours 4 O at 1.74–1.81 Å
Al ×1; neighbours 4 O at 1.74–1.83 Å
Al ×1; neighbours 3 O at 1.77–1.83 Å, 1 N at 1.80 Å
Al ×1; neighbours 6 O at 1.82–1.99 Å
Al ×1; neighbours 4 O at 1.74–1.83 Å
Al ×1; neighbours 1 N at 1.80 Å, 3 O at 1.81–1.84 Å
Al ×1; neighbours 1 N at 1.85 Å, 5 O at 1.90–1.96 Å
Al ×1; neighbours 6 O at 1.82–2.00 Å
Al ×1; neighbours 5 O at 1.87–2.01 Å, 1 N at 1.91 Å
Al ×1; neighbours 1 N at 1.81 Å, 3 O at 1.83–1.85 Å
Al ×1; neighbours 5 O at 1.85–2.10 Å, 1 N at 1.92 Å
Al ×1; neighbours 6 O at 1.83–1.98 Å
Al ×1; neighbours 2 N at 1.89 Å, 4 O at 1.94–1.99 Å
Al ×1; neighbours 2 N at 1.88 Å, 4 O at 1.90–1.98 Å
Al ×1; neighbours 5 O at 1.85–2.02 Å, 1 N at 1.92 Å
Al ×1; neighbours 6 O at 1.88–1.93 Å
Al ×1; neighbours 1 N at 1.86 Å, 5 O at 1.88–1.94 Å
N ×1; neighbours 4 Al at 1.81–1.92 Å
N ×1; neighbours 4 Al at 1.80–1.91 Å
N ×1; neighbours 4 Al at 1.80–1.92 Å
O ×1; neighbours 4 Al at 1.83–1.96 Å
O ×1; neighbours 3 Al at 1.75–1.85 Å
O ×1; neighbours 3 Al at 1.75–1.87 Å
O ×1; neighbours 3 Al at 1.77–1.84 Å
O ×1; neighbours 4 Al at 1.84–1.95 Å
O ×1; neighbours 3 Al at 1.74–1.87 Å
O ×1; neighbours 3 Al at 1.74–1.85 Å
O ×1; neighbours 3 Al at 1.74–1.85 Å
O ×1; neighbours 4 Al at 1.82–1.98 Å
O ×1; neighbours 4 Al at 1.81–2.01 Å
O ×1; neighbours 4 Al at 1.81–1.98 Å
O ×1; neighbours 4 Al at 1.80–1.96 Å
O ×1; neighbours 4 Al at 1.80–1.99 Å
O ×1; neighbours 4 Al at 1.83–2.02 Å
O ×1; neighbours 4 Al at 1.83–1.99 Å
O ×1; neighbours 4 Al at 1.83–2.10 Å
O ×1; neighbours 4 Al at 1.83–1.96 Å
O ×1; neighbours 4 Al at 1.81–1.98 Å
O ×1; neighbours 4 Al at 1.85–2.00 Å
O ×1; neighbours 4 Al at 1.83–1.98 Å
O ×1; neighbours 4 Al at 1.84–1.97 Å
Volume 371.3 Å³ per formula unit, formation energy -129.74 eV per formula unit

---

### Al11NO15
Space group P1 (No. 1), 27 atoms in the conventional cell
Cell: a = 5.559 Å, b = 5.622 Å, c = 7.845 Å, α = 89.84 °, β = 88.84 °, γ = 89.77 °
Al ×1; neighbours 4 O at 1.74–1.81 Å
Al ×1; neighbours 4 O at 1.74–1.83 Å
Al ×1; neighbours 3 O at 1.76–1.83 Å, 1 N at 1.80 Å
Al ×1; neighbours 4 O at 1.74–1.83 Å
Al ×1; neighbours 1 N at 1.86 Å, 5 O at 1.91–1.95 Å
Al ×1; neighbours 5 O at 1.85–2.06 Å, 1 N at 1.91 Å
Al ×1; neighbours 6 O at 1.88–1.93 Å
Al ×1; neighbours 6 O at 1.81–2.01 Å
Al ×1; neighbours 6 O at 1.80–2.00 Å
Al ×1; neighbours 1 N at 1.85 Å, 5 O at 1.89–1.94 Å
Al ×1; neighbours 6 O at 1.81–2.00 Å
N ×1; neighbours 4 Al at 1.80–1.91 Å
O ×1; neighbours 4 Al at 1.83–2.00 Å
O ×1; neighbours 4 Al at 1.83–1.94 Å
O ×1; neighbours 4 Al at 1.82–2.00 Å
O ×1; neighbours 3 Al at 1.75–1.90 Å
O ×1; neighbours 3 Al at 1.75–1.89 Å
O ×1; neighbours 4 Al at 1.80–1.96 Å
O ×1; neighbours 3 Al at 1.74–1.85 Å
O ×1; neighbours 3 Al at 1.76–1.83 Å
O ×1; neighbours 3 Al at 1.74–1.88 Å
O ×1; neighbours 3 Al at 1.74–1.89 Å
O ×1; neighbours 4 Al at 1.82–2.01 Å
O ×1; neighbours 4 Al at 1.83–1.99 Å
O ×1; neighbours 4 Al at 1.81–1.95 Å
O ×1; neighbours 4 Al at 1.80–2.06 Å
O ×1; neighbours 4 Al at 1.83–1.95 Å
Volume 245.1 Å³ per formula unit, formation energy -89.01 eV per formula unit

---

### AlN3O18
Space group P1 (No. 1), 88 atoms in the conventional cell
Cell: a = 10.051 Å, b = 10.600 Å, c = 12.420 Å, α = 99.21 °, β = 90.15 °, γ = 93.26 °
Al: neighbours 5 to 7 O at 1.75–2.18 Å
N: neighbours 2 to 3 O at 1.15–1.45 Å
O: neighbours 0 to 1 N at 1.15–1.45 Å, 0 to 2 O at 1.21–1.42 Å, 0 to 1 Al at 1.75–2.18 Å
Volume 326.0 Å³ per formula unit, formation energy -3.77 eV per formula unit